## Lowest-energy products of mixtures of solids, 0 K (computed)

KF + Tl: no products of lower energy found
CO2 + 2 PbO -> Pb2CO4   -0.78 ± 0.12 eV
MgCl2 + ZnCl2: no products of lower energy found
2 PdF4 + 2 Ir -> Pd + 2 IrF3 + PdF2   -3.67 ± 0.2 eV
SiSe2 + Zr -> Si + ZrSe2   -2.99 ± 0.15 eV
Ag2Te + Y2Te3 -> 2 YAgTe2   -0.07 ± 0.2 eV
SiBr4 + 4 Na -> Si + 4 NaBr   -10.05 ± 0.18 eV
CeCl3 + PdCl2: no products of lower energy found